# Crystal structures (calculated, ±0.03 eV per atom)

### Ho3ReO8
Space group Cmcm (No. 63), 48 atoms in the conventional cell
Cell: a = 8.000 Å, b = 11.714 Å, c = 6.160 Å
Ho ×8 at 0.7207 0.6129 0.2500; neighbours 9 O at 2.21–3.22 Å
Ho ×4 at 0.0000 0.5987 0.7500; neighbours 11 O at 2.36–3.15 Å
Re ×4 at 0.0000 0.8200 0.2500; neighbours 6 O at 1.81–1.91 Å
O ×8 at 0.7337 0.6918 0.7500; neighbours 1 Re at 1.87 Å, 4 Ho at 2.32–3.22 Å
O ×8 at 0.0000 0.8092 0.9481; neighbours 1 Re at 1.86 Å, 3 Ho at 2.33–2.75 Å
O ×4 at 0.0000 0.0254 0.7500; neighbours 1 Re at 1.81 Å, 2 Ho at 2.40 Å
O ×4 at 0.0000 0.6566 0.2500; neighbours 1 Re at 1.91 Å, 5 Ho at 2.29–3.15 Å
O ×8 at 0.8292 0.5000 0.0000; neighbours 4 Ho at 2.21–2.36 Å
Volume 144.3 Å³ per formula unit, formation energy -36.86 eV per formula unit

---

### Li5MnF8
Space group Cmmm (No. 65), 28 atoms in the conventional cell
Cell: a = 5.553 Å, b = 8.649 Å, c = 5.696 Å
Li ×8 at 0.7500 0.2500 0.7343; neighbours 6 F at 1.94–2.17 Å
Li ×2 at 0.5000 0.0000 0.5000; neighbours 6 F at 1.96 Å
Mn ×2 at 0.5000 0.0000 0.0000; neighbours 6 F at 1.85–2.05 Å
F ×4 at 0.5000 0.7735 0.5000; neighbours 5 Li at 1.94–1.96 Å
F ×4 at 0.5000 0.7626 0.0000; neighbours 1 Mn at 2.05 Å, 4 Li at 2.06 Å
F ×8 at 0.2721 0.0000 0.2362; neighbours 1 Mn at 1.85 Å, 3 Li at 1.96–2.17 Å
Volume 136.8 Å³ per formula unit, formation energy -42.52 eV per formula unit

---

### Ba2MgHoSbO6
Space group P1 (No. 1), 11 atoms in the conventional cell
Cell: a = 6.216 Å, b = 6.222 Å, c = 6.453 Å, α = 70.80 °, β = 67.32 °, γ = 60.77 °
Ba ×1 at 0.7624 0.6857 0.7577; neighbours 7 O at 2.56–3.64 Å
Ba ×1 at 0.3324 0.3107 0.0175; neighbours 6 O at 2.47–3.33 Å
Ho ×1 at 0.9701 0.9872 0.0832; neighbours 6 O at 2.17–2.48 Å
Mg ×1 at 0.1238 0.0296 0.6238; neighbours 4 O at 1.96–2.04 Å
Sb ×1 at 0.5374 0.5632 0.4086; neighbours 3 O at 1.94–2.05 Å
O ×1 at 0.6704 0.3801 0.1625; neighbours 1 Sb at 1.94 Å, 1 Ho at 2.31 Å, 2 Ba at 2.72–2.85 Å
O ×1 at 0.2346 0.8900 0.3357; neighbours 1 Mg at 2.04 Å, 1 Sb at 2.05 Å, 1 Ho at 2.48 Å, 2 Ba at 2.91–3.58 Å
O ×1 at 0.7835 0.0574 0.8238; neighbours 1 Mg at 1.96 Å, 1 Ho at 2.20 Å, 2 Ba at 2.49–2.56 Å
O ×1 at 0.7865 0.7138 0.3020; neighbours 1 Sb at 1.98 Å, 1 Ho at 2.29 Å, 3 Ba at 2.84–3.64 Å
O ×1 at 0.2875 0.7451 0.8499; neighbours 1 Mg at 2.00 Å, 1 Ho at 2.17 Å, 2 Ba at 2.47–2.63 Å
O ×1 at 0.1363 0.2518 0.7708; neighbours 1 Mg at 1.96 Å, 1 Ho at 2.39 Å, 2 Ba at 2.54–2.56 Å
Volume 197.9 Å³ per formula unit, formation energy -29.77 eV per formula unit

# Crystal structures (±6 kJ/mol per atom)

### Na2Ca4ZrNbSi4O17F
Space group P2_1 (No. 4), 60 atoms in the conventional cell
Cell: a = 7.327 Å, b = 10.299 Å, c = 10.835 Å, β = 109.19 °
Na ×2 at 0.3134 0.5790 0.3622
Na ×2 at 0.4167 0.4286 0.1236
Ca ×2 at 0.4534 0.7761 0.1546
Ca ×2 at 0.9508 0.8104 0.1505
Ca ×2 at 0.7971 0.5685 0.3680
Ca ×2 at 0.3050 0.1996 0.3489
Zr ×2 at 0.8099 0.1922 0.3498
Nb ×2 at 0.9074 0.4419 0.1152
Si ×2 at 0.8005 0.8779 0.4308
Si ×2 at 0.8820 0.1208 0.0767
Si ×2 at 0.3679 0.8769 0.4331
Si ×2 at 0.4542 0.1226 0.0732
O ×2 at 0.9550 0.9961 0.0157
O ×2 at 0.3324 0.9872 0.0236
O ×2 at 0.3246 0.0219 0.4661
O ×2 at 0.8761 0.0259 0.4685
O ×2 at 0.6511 0.0950 0.0386
O ×2 at 0.9017 0.2597 0.0121
O ×2 at 0.2640 0.8288 0.2872
O ×2 at 0.6071 0.8624 0.4745
O ×2 at 0.5106 0.5940 0.2490
O ×2 at 0.9752 0.1221 0.2342
O ×2 at 0.0641 0.2671 0.4733
O ×2 at 0.3515 0.2478 0.9957
O ×2 at 0.7946 0.3588 0.2281
O ×2 at 0.7646 0.8411 0.2826
O ×2 at 0.5218 0.1381 0.2317
O ×2 at 0.6623 0.2725 0.4595
O ×2 at 0.9658 0.5890 0.2087
F ×2 at 0.1814 0.3743 0.2226
Volume 386.1 Å³ per formula unit, formation energy −9374 kJ/mol

---

### Li3NbS4
Space group P-43m (No. 215), 8 atoms in the conventional cell
Cell: a = 5.973 Å
Li ×3 at 0.0000 0.0000 0.5000
Nb ×1 at 0.0000 0.0000 0.0000
S ×4 at 0.2192 0.2192 0.2192
Volume 213.1 Å³ per formula unit, formation energy −949 kJ/mol
Same arrangement of atoms: Cu3VS4

---

### ThAu2Ge2
Space group I4/mmm (No. 139), 10 atoms in the conventional cell
Cell: a = 4.319 Å, c = 10.568 Å
Th ×2 at 0.0000 0.0000 0.0000
Ge ×4 at 0.0000 0.0000 0.6144
Au ×4 at 0.0000 0.5000 0.7500
Volume 98.6 Å³ per formula unit, formation energy −229 kJ/mol
Same arrangement of atoms: YbZn2Si2, ErPd2P2, SmAu2Si2, SrAg2Ge2

---

### Np3Cd
Space group I4/mmm (No. 139), 8 atoms in the conventional cell
Cell: a = 4.548 Å, c = 9.299 Å
Np ×4 at 0.5000 0.0000 0.7500
Np ×2 at 0.5000 0.5000 0.0000
Cd ×2 at 0.5000 0.5000 0.5000
Volume 96.2 Å³ per formula unit, formation energy 97 kJ/mol
Same arrangement of atoms: La3Zn, La3Hg, Ce3Sm, La3Ta

---

### MgTm2Se4
Space group P-1 (No. 2), 28 atoms in the conventional cell
Cell: a = 7.550 Å, b = 8.987 Å, c = 12.039 Å, α = 99.88 °, β = 96.36 °, γ = 91.78 °
Tm ×2 at 0.8581 0.2920 0.6528
Tm ×2 at 0.7483 0.1256 0.9972
Tm ×2 at 0.6316 0.4499 0.3370
Tm ×2 at 0.6392 0.9765 0.3540
Mg ×2 at 0.8643 0.7941 0.6922
Mg ×2 at 0.7557 0.5989 0.9918
Se ×2 at 0.8919 0.3498 0.8801
Se ×2 at 0.8876 0.8381 0.9015
Se ×2 at 0.8456 0.2355 0.4012
Se ×2 at 0.7945 0.7181 0.3581
Se ×2 at 0.7059 0.0048 0.6033
Se ×2 at 0.6994 0.5422 0.5990
Se ×2 at 0.5903 0.9395 0.1299
Se ×2 at 0.5955 0.3962 0.1085
Volume 199.7 Å³ per formula unit, formation energy −1192 kJ/mol

---

### La3Zn22
Space group I4_1/amd (No. 141), 100 atoms in the conventional cell, origin choice 2
Cell: a = 8.920 Å, c = 21.350 Å
La ×8 at 0.5000 0.7500 0.9966
La ×4 at 0.5000 0.2500 0.6250
Zn ×32 at 0.7327 0.5072 0.6887
Zn ×16 at 0.2746 0.7500 0.8734
Zn ×16 at 0.8534 0.2500 0.6337
Zn ×16 at 0.8495 0.7500 0.9863
Zn ×8 at 0.7500 0.2500 0.7500
Volume 424.7 Å³ per formula unit, formation energy −717 kJ/mol
Same arrangement of atoms: Pu3Zn22, Pr3Zn22, Nd3Zn22, Sm3Zn22

---

### CuN
Space group C2/m (No. 12), 8 atoms in the conventional cell
Cell: a = 5.013 Å, b = 2.720 Å, c = 6.390 Å, β = 104.00 °
Cu ×4 at 0.1149 0.5000 0.8441
N ×4 at 0.0292 0.0000 0.5933
Volume 21.1 Å³ per formula unit, formation energy 93 kJ/mol

---

### TmRh2Si2
Space group I4/mmm (No. 139), 10 atoms in the conventional cell
Cell: a = 4.009 Å, c = 9.827 Å
Tm ×2 at 0.0000 0.0000 0.0000
Si ×4 at 0.5000 0.5000 0.1214
Rh ×4 at 0.0000 0.5000 0.2500
Volume 79.0 Å³ per formula unit, formation energy −538 kJ/mol
Same arrangement of atoms: DyRu2P2, HoNi2Si2, ErRu2P2, DyNi2Ge2